Ca polymorphs (calculated, machine-learned potential, ±0.15 kcal/mol)

A) Fm-3m, 42.7 Å³ per formula unit, relative energy 0.0 kcal/mol; a = 5.550 Å
   Ca (0.000, 0.000, 0.000): 12 Ca at 3.92 Å
B) P6_3/mmc, 43.0 Å³ per formula unit, relative energy 0.1 kcal/mol; a = 3.922 Å, c = 6.453 Å
   Ca (0.667, 0.333, 0.750): 12 Ca at 3.92–3.94 Å
C) P6_3/mmc, 42.9 Å³ per formula unit, relative energy 0.1 kcal/mol; a = 3.922 Å, c = 12.888 Å
   Ca (0.000, 0.000, 0.000): 12 Ca at 3.92–3.94 Å
   Ca (0.333, 0.667, 0.250): 12 Ca at 3.92–3.94 Å
D) I4/mmm, 42.8 Å³ per formula unit, relative energy 0.4 kcal/mol; a = 4.465 Å, c = 4.290 Å
   Ca (0.500, 0.500, 0.500): 10 Ca at 3.82–4.29 Å